## Mixtures of solids and their lowest-energy products at 0 K (calculated, machine-learned potential)

2 PtCl2 + Th -> 2 Pt + ThCl4   -224 ± 3 kcal/mol
OsS2 + SnS: no products of lower energy found
AcBr3 + TmBr3: no products of lower energy found
Tl2Te + EuTe: no products of lower energy found
AlBr3 + TaBr5: no products of lower energy found
3 As2O5 + 10 Ho -> 6 As + 5 Ho2O3   -1602 ± 14 kcal/mol
DyF3 + Lu: no products of lower energy found
PaCl5 + YbCl3: no products of lower energy found

LiCl + TlCl: no products of lower energy found
MgBr2 + Sc: no products of lower energy found

Ag2S + CaS: no products of lower energy found

EuN + GaN: no products of lower energy found